Relaxed crystal structure (computed, from a machine-learned potential, ±5 kJ/mol per atom)

Mg4Si3
Space group P1 (No. 1), 14 atoms in the conventional cell
Cell: a = 5.428 Å, b = 6.582 Å, c = 7.840 Å, α = 69.88 °, β = 83.86 °, γ = 81.82 °
Mg ×1; neighbours 4 Si at 2.68–3.10 Å, 7 Mg at 3.04–3.46 Å
Mg ×1; neighbours 4 Si at 2.66–2.79 Å, 7 Mg at 3.04–3.27 Å
Mg ×1; neighbours 4 Si at 2.76–2.88 Å, 7 Mg at 2.97–3.44 Å
Mg ×1; neighbours 5 Si at 2.74–3.08 Å, 7 Mg at 2.97–3.34 Å
Mg ×1; neighbours 6 Si at 2.69–3.11 Å, 6 Mg at 2.94–3.44 Å
Mg ×1; neighbours 6 Si at 2.72–3.05 Å, 8 Mg at 2.98–3.46 Å
Mg ×1; neighbours 5 Si at 2.76–2.94 Å, 7 Mg at 2.94–3.32 Å
Mg ×1; neighbours 6 Si at 2.81–3.15 Å, 7 Mg at 3.09–3.44 Å
Si ×1; neighbours 1 Si at 2.52 Å, 7 Mg at 2.68–2.88 Å
Si ×1; neighbours 2 Si at 2.56–2.59 Å, 7 Mg at 2.66–3.10 Å
Si ×1; neighbours 3 Si at 2.43–2.59 Å, 5 Mg at 2.79–3.11 Å
Si ×1; neighbours 1 Si at 2.52 Å, 7 Mg at 2.73–2.88 Å
Si ×1; neighbours 2 Si at 2.43–2.56 Å, 6 Mg at 2.76–3.05 Å
Si ×1; neighbours 1 Si at 2.56 Å, 8 Mg at 2.70–3.15 Å
Volume 129.9 Å³ per formula unit, formation energy 27 kJ/mol